K oxides (computed, from a machine-learned potential, ±0.03 eV per atom of the compound)

| compound | O per K | formation energy per K (eV) | formation energy per O (eV) |
| --- | --- | --- | --- |
| K2O | 0.50 | -1.81 | -3.63 |
| K2O2 | 1.00 | -2.51 | -2.51 |
| KO2 | 2.00 | -2.86 | -1.43 |

2 K2O + O2 -> 2 K2O2: -2.76 ± 0.16 eV, or -1.38 per O
K2O2 + O2 → 2 KO2: -0.72 ± 0.12 eV, or -0.36 per O

---

Crystal structures of K2O2 (±3 kJ/mol)

a) P-62m, 70.7 Å³ per formula unit, energy above the lowest 8.0 kJ/mol
   K: 6 O at 2.59–2.70 Å
   K: 6 O at 2.68–2.82 Å
   O: 1 O at 1.55 Å, 6 K at 2.59–2.82 Å
   O: 1 O at 1.52 Å, 6 K at 2.68–2.70 Å
b) R-3m, 84.0 Å³ per formula unit, energy above the lowest 171.1 kJ/mol
   K: 6 O at 2.77 Å
   O: 6 K at 2.77 Å
c) Cmce, 74.3 Å³ per formula unit, energy above the lowest 0.0 kJ/mol
   K: 6 O at 2.66–2.69 Å
   O: 1 O at 1.53 Å, 6 K at 2.66–2.69 Å

---

Mixtures of solids and their lowest-energy products at 0 K

K2O + Dy2O3 = 2 KDyO2   −1.40 ± 0.13 eV
LaBr3 + ThBr4: no products of lower energy found

---

Numbers of O neighbours of K, 7239 sites with O alone

| neighbours | share |
| --- | --- |
| 9 | 19% |
| 10 | 18% |
| 8 | 18% |
| 12 | 15% |
| 6 | 9% |
| 7 | 7% |
| 11 | 5% |
| 5 | 3% |
| 4 | 2% |
| other | 3% |